## Crystal structures (calculated, from a machine-learned potential, ±0.05 eV per atom)

### Ca3Ir4Ge13
Space group Pm-3n (No. 223), 40 atoms in the conventional cell
Cell: a = 8.990 Å
Ca ×6 at 0.0000 0.5000 0.7500; neighbours 12 Ge at 3.17–3.24 Å, 4 Ir at 3.18 Å
Ge ×2 at 0.5000 0.5000 0.5000
Ge ×24 at 0.7960 0.3574 0.5000; neighbours 2 Ir at 2.48 Å, 1 Ge at 2.56 Å, 3 Ca at 3.17–3.24 Å
Ir ×8 at 0.7500 0.2500 0.7500; neighbours 6 Ge at 2.48 Å, 3 Ca at 3.18 Å
Volume 363.3 Å³ per formula unit, formation energy -8.31 eV per formula unit

---

### TbFeO3
Space group Pnma (No. 62), 20 atoms in the conventional cell
Cell: a = 5.602 Å, b = 7.605 Å, c = 5.291 Å
Tb ×4 at 0.9316 0.7500 0.0181; neighbours 9 O at 2.24–3.18 Å
Fe ×4 at 0.0000 0.5000 0.5000; neighbours 6 O at 2.00–2.03 Å
O ×8 at 0.3042 0.4438 0.6925; neighbours 2 Fe at 2.01–2.03 Å, 3 Tb at 2.28–2.68 Å
O ×4 at 0.4616 0.2500 0.1092; neighbours 2 Fe at 2.00 Å, 3 Tb at 2.24–3.18 Å
Volume 56.4 Å³ per formula unit, formation energy -14.23 eV per formula unit

---

### B4H5
Space group P2_1/c (No. 14), 144 atoms in the conventional cell
Cell: a = 5.710 Å, b = 13.460 Å, c = 16.407 Å, β = 100.48 °
B ×4 at 0.6864 0.7952 0.5062; neighbours 2 H at 1.18–1.30 Å, 4 B at 1.78–1.82 Å
B ×4 at 0.5801 0.6711 0.5075; neighbours 3 H at 1.18–1.36 Å, 3 B at 1.73–1.78 Å
B ×4 at 0.7263 0.5977 0.4457; neighbours 3 H at 1.18–1.35 Å, 3 B at 1.73–1.79 Å
B ×4 at 0.9274 0.6746 0.4025; neighbours 2 H at 1.18–1.30 Å, 4 B at 1.78–1.82 Å
B ×4 at 0.8814 0.6879 0.5090; neighbours 1 H at 1.18 Å, 5 B at 1.73–1.82 Å
B ×4 at 0.9255 0.7956 0.4498; neighbours 1 H at 1.18 Å, 5 B at 1.71–1.80 Å
B ×4 at 0.6884 0.9951 0.3912; neighbours 2 H at 1.18–1.30 Å, 4 B at 1.76–1.89 Å
B ×4 at 0.8365 0.0363 0.3114; neighbours 3 H at 1.18–1.35 Å, 3 B at 1.72–1.77 Å
B ×4 at 0.7158 0.9635 0.2241; neighbours 2 H at 1.18–1.31 Å, 4 B at 1.75–1.99 Å
B ×4 at 0.7065 0.8176 0.2439; neighbours 2 H at 1.18–1.34 Å, 4 B at 1.75–1.99 Å
B ×4 at 0.8071 0.7821 0.3468; neighbours 1 H at 1.31 Å, 5 B at 1.70–1.78 Å
B ×4 at 0.6688 0.8562 0.4071; neighbours 6 B at 1.70–1.89 Å
B ×4 at 0.5338 0.0194 0.2885; neighbours 1 H at 1.18 Å, 5 B at 1.72–1.79 Å
B ×4 at 0.4642 0.8995 0.2433; neighbours 1 H at 1.19 Å, 5 B at 1.75–1.79 Å
B ×4 at 0.5063 0.8018 0.3149; neighbours 1 H at 1.19 Å, 5 B at 1.72–1.79 Å
B ×4 at 0.4397 0.9220 0.3490; neighbours 1 H at 1.19 Å, 5 B at 1.72–1.79 Å
H ×4 at 0.4792 0.7574 0.4761; neighbours 2 B at 1.30–1.36 Å
H ×4 at 0.4984 0.6243 0.4357; neighbours 2 B at 1.33 Å
H ×4 at 0.7352 0.6278 0.3677; neighbours 2 B at 1.30–1.35 Å
H ×4 at 0.9086 0.9842 0.3815; neighbours 2 B at 1.30–1.35 Å
H ×4 at 0.9311 0.9676 0.2681; neighbours 2 B at 1.31–1.34 Å
H ×4 at 0.9212 0.8222 0.2927; neighbours 2 B at 1.31–1.34 Å
H ×4 at 0.6780 0.8422 0.5666; neighbours 1 B at 1.18 Å
H ×4 at 0.4801 0.6383 0.5582; neighbours 1 B at 1.18 Å
H ×4 at 0.7394 0.5105 0.4512; neighbours 1 B at 1.18 Å
H ×4 at 0.4044 0.0875 0.2688; neighbours 1 B at 1.18 Å
H ×4 at 0.9026 0.1337 0.1129; neighbours 1 B at 1.18 Å
H ×4 at 0.0270 0.6670 0.5673; neighbours 1 B at 1.18 Å
H ×4 at 0.1055 0.8387 0.4738; neighbours 1 B at 1.18 Å
H ×4 at 0.6907 0.0462 0.4500; neighbours 1 B at 1.18 Å
H ×4 at 0.9524 0.1092 0.3126; neighbours 1 B at 1.18 Å
H ×4 at 0.7354 0.9886 0.1566; neighbours 1 B at 1.18 Å
H ×4 at 0.7296 0.7661 0.1877; neighbours 1 B at 1.18 Å
H ×4 at 0.2646 0.5640 0.8766; neighbours 1 B at 1.19 Å
H ×4 at 0.3666 0.7643 0.8120; neighbours 1 B at 1.19 Å
H ×4 at 0.3074 0.6065 0.6851; neighbours 1 B at 1.19 Å
Volume 77.5 Å³ per formula unit, formation energy -0.47 eV per formula unit

---

### C56H5O
Space group P1 (No. 1), 62 atoms in the conventional cell
Cell: a = 12.278 Å, b = 12.279 Å, c = 16.228 Å, α = 91.10 °, β = 92.69 °, γ = 120.00 °
H: neighbours 1 C at 1.08 Å
C: neighbours 2 to 3 C at 1.37–1.45 Å, 0 to 1 H at 1.08 Å, 0 to 1 O at 1.24 Å
O: neighbours 1 C at 1.24 Å
Volume 2113.9 Å³ per formula unit, formation energy 2.79 eV per formula unit

---

### Nd3Ni6Si2
Space group Im-3m (No. 229), 44 atoms in the conventional cell
Cell: a = 8.874 Å
Nd ×12 at 0.5000 0.5000 0.2144; neighbours 8 Ni at 2.85–2.97 Å, 4 Si at 3.15 Å, 5 Nd at 3.58–3.81 Å
Si ×8 at 0.7500 0.7500 0.2500; neighbours 6 Ni at 2.44 Å, 6 Nd at 3.15 Å
Ni ×24 at 0.8311 0.8311 0.5000; neighbours 2 Si at 2.44 Å, 6 Ni at 2.56–3.00 Å, 4 Nd at 2.85–2.97 Å
Volume 174.7 Å³ per formula unit, formation energy -6.26 eV per formula unit
Same arrangement of atoms: Tm3Ni6Si2, Y3Ni6Ga2, Y3Ni6Al2, Gd3Ni6Si2

---

### Rb3SbI6
Space group Fm-3m (No. 225), 40 atoms in the conventional cell
Cell: a = 12.623 Å
Rb ×8 at 0.2500 0.7500 0.7500; neighbours 12 I at 4.47 Å
Rb ×4 at 0.5000 0.5000 0.0000; neighbours 6 I at 3.35 Å
Sb ×4 at 0.0000 0.0000 0.5000; neighbours 6 I at 2.97 Å
I ×24 at 0.2350 0.5000 0.0000; neighbours 1 Sb at 2.97 Å, 5 Rb at 3.35–4.47 Å
Volume 502.8 Å³ per formula unit, formation energy -10.56 eV per formula unit
Same arrangement of atoms: Cs3GdCl6, Ca3MoO6, Cs3AsI6, K3AsF6

---

### Na3Zr2Si2PO12
Space group P1 (No. 1), 40 atoms in the conventional cell
Cell: a = 9.019 Å, b = 9.022 Å, c = 9.133 Å, α = 61.51 °, β = 61.41 °, γ = 60.02 °
Na ×1 at 0.9355 0.7010 0.5856; neighbours 6 O at 2.33–2.95 Å
Na ×1 at 0.0402 0.3250 0.4315; neighbours 5 O at 2.31–2.56 Å
Na ×1 at 0.6009 0.4037 0.7460; neighbours 8 O at 2.43–2.64 Å
Na ×1 at 0.3953 0.6202 0.2367; neighbours 8 O at 2.42–2.79 Å
Na ×1 at 0.2974 0.0642 0.9106; neighbours 6 O at 2.33–2.97 Å
Na ×1 at 0.6765 0.9544 0.0691; neighbours 5 O at 2.31–2.59 Å
Zr ×1 at 0.3420 0.8559 0.4455; neighbours 6 O at 1.97–2.23 Å
Zr ×1 at 0.8447 0.3628 0.9380; neighbours 6 O at 2.00–2.20 Å
Zr ×1 at 0.1396 0.6583 0.0548; neighbours 6 O at 1.99–2.22 Å
Zr ×1 at 0.6443 0.1545 0.5652; neighbours 6 O at 2.04–2.12 Å
Si ×1 at 0.5190 0.7594 0.7639; neighbours 4 O at 1.61 Å
Si ×1 at 0.7445 0.5355 0.2650; neighbours 4 O at 1.62 Å
Si ×1 at 0.2416 0.4804 0.7374; neighbours 4 O at 1.62 Å
Si ×1 at 0.9498 0.0507 0.7496; neighbours 4 O at 1.61–1.63 Å
P ×1 at 0.0383 0.9621 0.2491; neighbours 4 O at 1.53 Å
P ×1 at 0.4652 0.2538 0.2386; neighbours 4 O at 1.53–1.54 Å
O ×1 at 0.9872 0.8868 0.9245; neighbours 1 Si at 1.62 Å, 1 Zr at 1.99 Å, 1 Na at 2.34 Å
O ×1 at 0.8872 0.0017 0.4151; neighbours 1 P at 1.53 Å, 1 Zr at 2.12 Å, 1 Na at 2.33 Å
O ×1 at 0.5592 0.9396 0.7011; neighbours 1 Si at 1.61 Å, 1 Zr at 2.04 Å, 2 Na at 2.36–2.95 Å
O ×1 at 0.3570 0.7478 0.9498; neighbours 1 Si at 1.62 Å, 1 Zr at 2.11 Å, 2 Na at 2.43–2.50 Å
O ×1 at 0.4662 0.7578 0.6182; neighbours 1 Si at 1.62 Å, 1 Zr at 1.97 Å, 1 Na at 2.64 Å
O ×1 at 0.7019 0.5854 0.7810; neighbours 1 Si at 1.62 Å, 1 Zr at 2.05 Å, 2 Na at 2.35–2.43 Å
O ×1 at 0.2191 0.9469 0.2422; neighbours 1 P at 1.54 Å, 1 Zr at 2.23 Å, 2 Na at 2.54–2.57 Å
O ×1 at 0.9292 0.5662 0.2098; neighbours 1 Si at 1.62 Å, 1 Zr at 2.04 Å, 1 Na at 2.32 Å
O ×1 at 0.5724 0.7223 0.2754; neighbours 1 Si at 1.63 Å, 1 Zr at 2.09 Å, 2 Na at 2.31–2.42 Å
O ×1 at 0.9222 0.2400 0.7549; neighbours 1 Si at 1.62 Å, 1 Zr at 2.10 Å, 2 Na at 2.47–2.53 Å
O ×1 at 0.2499 0.6450 0.5532; neighbours 1 Si at 1.63 Å, 1 Zr at 2.07 Å, 2 Na at 2.51–2.61 Å
O ×1 at 0.2510 0.5277 0.8823; neighbours 1 Si at 1.62 Å, 1 Zr at 1.99 Å, 1 Na at 2.61 Å
O ×1 at 0.7423 0.4777 0.1232; neighbours 1 Si at 1.62 Å, 1 Zr at 2.00 Å, 1 Na at 2.58 Å
O ×1 at 0.7267 0.3753 0.4518; neighbours 1 Si at 1.63 Å, 1 Zr at 2.09 Å, 2 Na at 2.45–2.56 Å
O ×1 at 0.0591 0.7790 0.2559; neighbours 1 P at 1.54 Å, 1 Zr at 2.22 Å, 2 Na at 2.52–2.58 Å
O ×1 at 0.4112 0.2964 0.7157; neighbours 1 Si at 1.62 Å, 1 Zr at 2.04 Å, 2 Na at 2.34–2.51 Å
O ×1 at 0.0584 0.4445 0.8007; neighbours 1 Si at 1.62 Å, 1 Zr at 2.01 Å, 2 Na at 2.37–2.97 Å
O ×1 at 0.7599 0.0689 0.7517; neighbours 1 Si at 1.63 Å, 1 Zr at 2.06 Å, 2 Na at 2.42–2.60 Å
O ×1 at 0.2908 0.4193 0.2280; neighbours 1 P at 1.54 Å, 1 Zr at 2.21 Å, 2 Na at 2.38–2.47 Å
O ×1 at 0.5229 0.2453 0.3753; neighbours 1 P at 1.53 Å, 1 Zr at 2.11 Å, 1 Na at 2.79 Å
O ×1 at 0.6146 0.2709 0.0599; neighbours 1 P at 1.54 Å, 1 Zr at 2.20 Å, 2 Na at 2.57–2.59 Å
O ×1 at 0.4303 0.0836 0.2882; neighbours 1 P at 1.53 Å, 1 Zr at 2.15 Å, 1 Na at 2.38 Å
O ×1 at 0.1107 0.0185 0.5719; neighbours 1 Si at 1.61 Å, 1 Zr at 2.02 Å, 1 Na at 2.31 Å
O ×1 at 0.9958 0.1116 0.0840; neighbours 1 P at 1.53 Å, 1 Zr at 2.13 Å, 1 Na at 2.33 Å
Volume 268.4 Å³ per formula unit, formation energy -61.69 eV per formula unit

---

### FeH4NS2O8
Space group R3 (No. 146), 48 atoms in the conventional cell
Cell: a = 4.796 Å, c = 23.946 Å
Fe ×3 at 0.6667 0.3333 0.3357; neighbours 6 O at 1.99 Å
H ×3 at 0.0000 0.0000 0.4526; neighbours 1 N at 1.02 Å
H ×9 at 0.8830 0.7662 0.5089; neighbours 1 N at 1.02 Å
S ×3 at 0.3333 0.6667 0.4060; neighbours 4 O at 1.44–1.48 Å
S ×3 at 0.6667 0.3333 0.5993; neighbours 4 O at 1.46–1.48 Å
N ×3 at 0.0000 0.0000 0.4952; neighbours 4 H at 1.02 Å
O ×3 at 0.3333 0.6667 0.4659; neighbours 1 S at 1.44 Å
O ×3 at 0.6667 0.3333 0.5385; neighbours 1 S at 1.46 Å
O ×9 at 0.0292 0.3926 0.3844; neighbours 1 S at 1.48 Å, 1 Fe at 1.99 Å
O ×9 at 0.6327 0.0277 0.6198; neighbours 1 S at 1.48 Å, 1 Fe at 1.99 Å
Volume 159.0 Å³ per formula unit, formation energy -20.93 eV per formula unit

* * *

## Crystal structures (±0.05 eV/atom)

### Na6Ca2Ta4Si6S3O36
Space group P3c1 (No. 158), 114 atoms in the conventional cell
Cell: a = 8.870 Å, c = 22.227 Å
Na ×6 at 0.9639 0.6706 0.9249; neighbours 7 O at 2.25–2.67 Å
Na ×2 at 0.0000 0.0000 0.5010; neighbours 6 O at 2.41–2.66 Å
Na ×2 at 0.6667 0.3333 0.8285; neighbours 6 O at 2.43–2.47 Å
Na ×2 at 0.3333 0.6667 0.1581; neighbours 6 O at 2.52–2.63 Å
Ca ×2 at 0.0000 0.0000 0.3595; neighbours 6 O at 2.25–2.29 Å
Ca ×2 at 0.6667 0.3333 0.6785; neighbours 6 O at 2.19–2.38 Å
Ta ×2 at 0.0000 0.0000 0.6429; neighbours 6 O at 1.86–2.14 Å
Ta ×2 at 0.6667 0.3333 0.9809; neighbours 6 O at 1.92–2.07 Å
Ta ×2 at 0.3333 0.6667 0.0177; neighbours 6 O at 1.94–1.96 Å
Ta ×2 at 0.3333 0.6667 0.3125; neighbours 6 O at 1.87–2.14 Å
Si ×6 at 0.9709 0.3443 0.5830; neighbours 4 O at 1.55–1.69 Å
Si ×6 at 0.6109 0.6502 0.9164; neighbours 4 O at 1.58–1.68 Å
S ×6 at 0.2914 0.9886 0.2536; neighbours 4 O at 1.44–1.50 Å
O ×6 at 0.2125 0.9794 0.3120; neighbours 1 S at 1.46 Å, 1 Ca at 2.25 Å, 1 Na at 2.67 Å
O ×6 at 0.8049 0.9780 0.7047; neighbours 1 S at 1.48 Å, 1 Ta at 2.14 Å
O ×6 at 0.9214 0.4200 0.6373; neighbours 1 Si at 1.55 Å, 1 Ca at 2.19 Å
O ×6 at 0.4651 0.3066 0.0227; neighbours 1 Si at 1.69 Å, 1 Ta at 1.92 Å, 1 Na at 2.46 Å
O ×6 at 0.4581 0.5901 0.9646; neighbours 1 Si at 1.59 Å, 1 Ta at 1.96 Å, 1 Na at 2.45 Å
O ×6 at 0.1376 0.6434 0.3526; neighbours 1 Si at 1.68 Å, 1 Ta at 1.87 Å
O ×6 at 0.0463 0.8305 0.4263; neighbours 1 Si at 1.58 Å, 3 Na at 2.25–2.61 Å, 1 Ca at 2.29 Å
O ×6 at 0.9583 0.1522 0.5976; neighbours 1 Si at 1.68 Å, 1 Ta at 1.86 Å, 1 Na at 2.66 Å
O ×6 at 0.6868 0.1455 0.7508; neighbours 1 S at 1.44 Å, 1 Ca at 2.38 Å, 1 Na at 2.47 Å
O ×6 at 0.6530 0.4924 0.9154; neighbours 1 Si at 1.62 Å, 1 Ta at 2.07 Å, 3 Na at 2.41–2.52 Å
O ×6 at 0.2898 0.4650 0.0650; neighbours 1 Si at 1.63 Å, 1 Ta at 1.94 Å, 1 Na at 2.63 Å
O ×6 at 0.3101 0.8302 0.2468; neighbours 1 S at 1.50 Å, 1 Ta at 2.14 Å, 1 Na at 2.52 Å
Volume 757.3 Å³ per formula unit, formation energy -2.678 eV/atom

### CdGeP2
Space group R3m (No. 160), 12 atoms in the conventional cell
Cell: a = 3.999 Å, c = 19.701 Å
Cd ×3 at 0.6667 0.3333 0.3291; neighbours 4 P at 2.45–2.59 Å
Ge ×3 at 0.3333 0.6667 0.1736; neighbours 4 P at 2.23–2.48 Å
P ×3 at 0.0000 0.0000 0.1272; neighbours 3 Ge at 2.48 Å, 1 Cd at 2.59 Å
P ×3 at 0.3333 0.6667 0.2869; neighbours 1 Ge at 2.23 Å, 3 Cd at 2.45 Å
Volume 91.0 Å³ per formula unit, formation energy 0.038 eV/atom
Same arrangement of atoms: ZnFeS2, CoMnN2, Ga2BiAs, ZnHgSe2

### La2B3Br
Space group P-6m2 (No. 187), 24 atoms in the conventional cell
Cell: a = 7.811 Å, c = 8.413 Å
La ×6 at 0.8339 0.6678 0.7202; neighbours 8 B at 2.69–3.08 Å, 3 Br at 3.24–3.26 Å
La ×2 at 0.3333 0.6667 0.2654; neighbours 6 B at 2.73 Å, 3 Br at 3.20 Å
B ×3 at 0.0707 0.1414 0.5000; neighbours 3 B at 1.66–1.67 Å, 4 La at 2.69 Å
B ×3 at 0.1943 0.8057 0.5000; neighbours 3 B at 1.67–1.89 Å, 6 La at 2.73–3.08 Å
B ×3 at 0.8078 0.4039 0.5000; neighbours 3 B at 1.65 Å, 4 La at 2.70 Å
B ×3 at 0.0541 0.5270 0.5000; neighbours 3 B at 1.67–1.89 Å, 6 La at 2.73–3.08 Å
Br ×3 at 0.6723 0.8362 0.0000; neighbours 6 La at 3.20–3.24 Å
Br ×1 at 0.6667 0.3333 0.0000; neighbours 6 La at 3.26 Å
Volume 111.1 Å³ per formula unit, formation energy -0.935 eV/atom

### LiAgClO4
Space group F-43m (No. 216), 28 atoms in the conventional cell
Cell: a = 7.488 Å
Li ×4 at 0.5000 0.5000 0.5000; neighbours 4 Ag at 3.24 Å
Ag ×4 at 0.7500 0.7500 0.7500; neighbours 4 Li at 3.24 Å
Cl ×4 at 0.2500 0.7500 0.7500; neighbours 4 O at 1.45 Å
O ×16 at 0.6383 0.1383 0.6383; neighbours 1 Cl at 1.45 Å
Volume 105.0 Å³ per formula unit, formation energy 0.054 eV/atom